Numbers of F neighbours of Cs, 622 sites with F alone (calculated, from a machine-learned potential)

- 6: share 10%
- 8: share 2%
- 9: share 3%
- 10: share 9%
- 11: share 4%
- 12: share 55%
- 13: share 4%
- 14: share 4%
- 15: share 2%
- 18: share 6%
- other: share 2%


Crystal structures of CsNaF3 (±7 meV/atom)

A) Pnma, 89.6 Å³ per formula unit, energy above the lowest 0 meV/atom; a = 6.570 Å, b = 4.485 Å, c = 12.167 Å
   Cs (0.079, 0.750, 0.654): 10 F at 2.96–3.71 Å
   Na (0.046, 0.250, 0.878): 6 F at 2.25–2.64 Å
   F (0.244, 0.750, 0.008): 1 Na at 2.35 Å, 3 Cs at 2.96–3.09 Å
   F (0.974, 0.250, 0.092): 3 Na at 2.27–2.64 Å, 3 Cs at 3.03–3.71 Å
   F (0.317, 0.250, 0.765): 2 Na at 2.25–2.31 Å, 4 Cs at 2.99–3.05 Å
B) Amm2, 90.5 Å³ per formula unit, energy above the lowest 23 meV/atom; a = 4.441 Å, b = 5.723 Å, c = 7.118 Å
   Cs (0.500, 0.500, 0.448): 11 F at 2.90–3.36 Å
   Na (0.000, 0.500, 0.008): 6 F at 2.23–2.42 Å
   F (0.000, 0.334, 0.716): 2 Na at 2.29–2.42 Å, 4 Cs at 3.08–3.36 Å
   F (0.500, 0.500, 0.041): 2 Na at 2.23 Å, 3 Cs at 2.90–2.94 Å
C) Amm2, 90.2 Å³ per formula unit, energy above the lowest 23 meV/atom; a = 4.432 Å, b = 5.713 Å, c = 7.123 Å
   Cs (0.000, 0.000, 0.962): 11 F at 2.90–3.35 Å
   Na (0.500, 0.000, 0.522): 6 F at 2.23–2.42 Å
   F (0.500, 0.833, 0.231): 2 Na at 2.28–2.42 Å, 4 Cs at 3.08–3.35 Å
   F (0.000, 0.000, 0.555): 2 Na at 2.23 Å, 3 Cs at 2.90–2.93 Å


Reactions of solids, 0 K

2 CsF + BaSe = Cs2Se + BaF2
Formation energies (kcal/mol): CsF −132.7; BaSe −110.4; Cs2Se −89.4; BaF2 −290.1.
ΔE = 1×(−89.4) + 1×(−290.1) − 2×(−132.7) − 1×(−110.4) ≈ −4 ± 4 kcal/mol

Sc2Te3 + Y2O3 = Sc2O3 + Y2Te3
Formation energies (kcal/mol): Sc2Te3 −165.0; Y2O3 −459.8; Sc2O3 −459.5; Y2Te3 −194.0.
ΔE = 1×(−459.5) + 1×(−194.0) − 1×(−165.0) − 1×(−459.8) ≈ −29 ± 7 kcal/mol

3 CdO + 2 LaBr3 = 3 CdBr2 + La2O3
Formation energies (kcal/mol): CdO −61; LaBr3 −212; CdBr2 −73; La2O3 −428.
ΔE = 3×(−73) + 1×(−428) − 3×(−61) − 2×(−212) = −40 ± 5 kcal/mol

BeTe + MgS = BeS + MgTe
Formation energies (kcal/mol): BeTe −26; MgS −81; BeS −62; MgTe −50.
ΔE = 1×(−62) + 1×(−50) − 1×(−26) − 1×(−81) = −5 ± 3 kcal/mol

2 AgF + BeO = Ag2O + BeF2
Formation energies (kcal/mol): AgF −48.8; BeO −146.0; Ag2O −8.3; BeF2 −247.4.
ΔE = 1×(−8.3) + 1×(−247.4) − 2×(−48.8) − 1×(−146.0) ≈ −12 ± 2 kcal/mol

3 SrBr2 + Y2S3 = 3 SrS + 2 YBr3
Formation energies (kcal/mol): SrBr2 −170; Y2S3 −281; SrS −115; YBr3 −199.
ΔE = 3×(−115) + 2×(−199) − 3×(−170) − 1×(−281) = 48 ± 7 kcal/mol


3 CsF + LuCl3 ⟶ 3 CsCl + LuF3   -95 ± 1.7 kcal/mol
MgF2 + SrO ⟶ MgO + SrF2   -28 ± 1.9 kcal/mol
ZrI4 + HfSe2 ⟶ ZrSe2 + HfI4   2 ± 6 kcal/mol


3 CsF + YBr3 -> 3 CsBr + YF3
Formation energies (eV): CsF -5.76; YBr3 -8.64; CsBr -4.15; YF3 -17.97.
ΔE = 3×(-4.15) + 1×(-17.97) − 3×(-5.76) − 1×(-8.64) = -4.50 ± 0.07 eV

3 ZnO + Cd3N2 -> Zn3N2 + 3 CdO
Formation energies (eV): ZnO -3.65; Cd3N2 2.37; Zn3N2 -0.24; CdO -2.66.
ΔE = 1×(-0.24) + 3×(-2.66) − 3×(-3.65) − 1×(2.37) = 0.36 ± 0.4 eV

3 NaF + ScCl3 -> 3 NaCl + ScF3
Formation energies (eV): NaF -5.973; ScCl3 -9.856; NaCl -4.278; ScF3 -17.129.
ΔE = 3×(-4.278) + 1×(-17.129) − 3×(-5.973) − 1×(-9.856) ≈ -2.19 ± 0.07 eV

Na2Se + CaBr2 -> 2 NaBr + CaSe
Formation energies (eV): Na2Se -3.805; CaBr2 -6.963; NaBr -3.680; CaSe -4.628.
ΔE = 2×(-3.680) + 1×(-4.628) − 1×(-3.805) − 1×(-6.963) ≈ -1.22 ± 0.18 eV


6 CsF + Sc2Se3 -> 3 Cs2Se + 2 ScF3
Formation energies (eV): CsF -5.7554; Sc2Se3 -9.8493; Cs2Se -3.8755; ScF3 -17.1288.
ΔE = 3×(-3.8755) + 2×(-17.1288) − 6×(-5.7554) − 1×(-9.8493) ≈ -1.50 ± 0.5 eV

3 Na2O + 2 GaF3 -> 6 NaF + Ga2O3
Formation energies (eV): Na2O -4.2905; GaF3 -11.7646; NaF -5.9729; Ga2O3 -11.3885.
ΔE = 6×(-5.9729) + 1×(-11.3885) − 3×(-4.2905) − 2×(-11.7646) ≈ -10.83 ± 0.3 eV

3 BeI2 + Mg3N2 -> Be3N2 + 3 MgI2
Formation energies (eV): BeI2 -2.18; Mg3N2 -4.53; Be3N2 -6.23; MgI2 -3.81.
ΔE = 1×(-6.23) + 3×(-3.81) − 3×(-2.18) − 1×(-4.53) = -6.59 ± 0.5 eV

3 BeBr2 + 2 GdCl3 -> 3 BeCl2 + 2 GdBr3
Formation energies (eV): BeBr2 -3.672; GdCl3 -10.527; BeCl2 -5.191; GdBr3 -8.402.
ΔE = 3×(-5.191) + 2×(-8.402) − 3×(-3.672) − 2×(-10.527) ≈ -0.31 ± 0.12 eV

2 K3N + Lu2Te3 -> 3 K2Te + 2 LuN
Formation energies (eV): K3N 1.928; Lu2Te3 -7.888; K2Te -3.557; LuN -4.007.
ΔE = 3×(-3.557) + 2×(-4.007) − 2×(1.928) − 1×(-7.888) ≈ -14.65 ± 0.4 eV

Li2Te + 2 KF -> 2 LiF + K2Te
Formation energies (eV): Li2Te -3.6041; KF -5.8877; LiF -6.4243; K2Te -3.5568.
ΔE = 2×(-6.4243) + 1×(-3.5568) − 1×(-3.6041) − 2×(-5.8877) ≈ -1.03 ± 0.2 eV

3 CdCl2 + Ga2O3 -> 3 CdO + 2 GaCl3
Formation energies (eV): CdCl2 -4.087; Ga2O3 -11.388; CdO -2.662; GaCl3 -5.411.
ΔE = 3×(-2.662) + 2×(-5.411) − 3×(-4.087) − 1×(-11.388) ≈ 4.84 ± 0.2 eV

3 Na2O + Gd2Te3 -> 3 Na2Te + Gd2O3
Formation energies (eV): Na2O -4.29; Gd2Te3 -8.19; Na2Te -3.33; Gd2O3 -19.06.
ΔE = 3×(-3.33) + 1×(-19.06) − 3×(-4.29) − 1×(-8.19) = -7.99 ± 0.4 eV


Relaxed crystal structures (±0.7 kcal/mol per atom)

### CsTi2P3O10F4
Space group P2/c (No. 13), 40 atoms in the conventional cell
Cell: a = 8.438 Å, b = 8.347 Å, c = 8.731 Å, β = 93.93 °
Cs ×2 at 0.5000 0.6044 0.2500; neighbours 6 F at 3.01–3.12 Å, 6 O at 3.36–3.97 Å
Ti ×4 at 0.8383 0.2552 0.4610; neighbours 1 F at 1.82 Å, 5 O at 1.90–1.97 Å
P ×4 at 0.8035 0.8925 0.5976; neighbours 3 O at 1.50 Å, 1 F at 1.55 Å
P ×2 at 0.0000 0.5424 0.2500; neighbours 4 O at 1.52 Å
O ×4 at 0.8783 0.3544 0.6576; neighbours 1 P at 1.53 Å, 1 Ti at 1.92 Å, 1 Cs at 3.36 Å
O ×4 at 0.0563 0.1702 0.4809; neighbours 1 P at 1.50 Å, 1 Ti at 1.97 Å
O ×4 at 0.8067 0.1418 0.2665; neighbours 1 P at 1.50 Å, 1 Ti at 1.95 Å
O ×4 at 0.7644 0.0653 0.5632; neighbours 1 P at 1.51 Å, 1 Ti at 1.94 Å, 1 Cs at 3.97 Å
O ×4 at 0.9084 0.4394 0.3577; neighbours 1 P at 1.52 Å, 1 Ti at 1.90 Å, 1 Cs at 3.77 Å
F ×4 at 0.6600 0.7968 0.5247; neighbours 1 P at 1.55 Å, 1 Cs at 3.12 Å
F ×4 at 0.6370 0.3341 0.4464; neighbours 1 Ti at 1.82 Å, 2 Cs at 3.01 Å
Volume 306.7 Å³ per formula unit, formation energy -1355 kcal/mol

---

### Cs2PtS6O18F6
Space group P321 (No. 150), 33 atoms in the conventional cell
Cell: a = 9.245 Å, c = 7.579 Å
Cs ×2 at 0.3333 0.6667 0.3377; neighbours 6 O at 2.94–3.11 Å, 3 F at 3.53 Å
Pt ×1 at 0.0000 0.0000 0.0000; neighbours 6 O at 2.00 Å
S ×6 at 0.8715 0.2124 0.2314; neighbours 3 O at 1.41–1.50 Å, 1 F at 1.56 Å
O ×6 at 0.6936 0.6612 0.7165; neighbours 1 S at 1.41 Å, 1 Cs at 2.94 Å
O ×6 at 0.9422 0.8089 0.1628; neighbours 1 S at 1.50 Å, 1 Pt at 2.00 Å
O ×6 at 0.8377 0.5697 0.3434; neighbours 1 S at 1.41 Å, 1 Cs at 3.11 Å
F ×6 at 0.4490 0.1691 0.0611; neighbours 1 S at 1.56 Å, 1 Cs at 3.53 Å
Volume 560.9 Å³ per formula unit, formation energy -1233 kcal/mol


Reactions of solids, 0 K

4 CsF + HfBr4 → 4 CsBr + HfF4
Formation energies (eV): CsF -5.76; HfBr4 -7.34; CsBr -4.15; HfF4 -20.12.
ΔE = 4×(-4.15) + 1×(-20.12) − 4×(-5.76) − 1×(-7.34) = -6.34 ± 0.09 eV

Li2S + CaO → Li2O + CaS
Formation energies (eV): Li2S -4.634; CaO -6.584; Li2O -6.229; CaS -4.925.
ΔE = 1×(-6.229) + 1×(-4.925) − 1×(-4.634) − 1×(-6.584) ≈ 0.06 ± 0.11 eV

2 LaF3 + Lu2O3 → La2O3 + 2 LuF3
Formation energies (eV): LaF3 -17.874; Lu2O3 -19.872; La2O3 -18.572; LuF3 -17.445.
ΔE = 1×(-18.572) + 2×(-17.445) − 2×(-17.874) − 1×(-19.872) ≈ 2.16 ± 0.2 eV

3 LiI + NdCl3 → 3 LiCl + NdI3
Formation energies (eV): LiI -2.820; NdCl3 -10.754; LiCl -4.250; NdI3 -6.155.
ΔE = 3×(-4.250) + 1×(-6.155) − 3×(-2.820) − 1×(-10.754) ≈ 0.31 ± 0.07 eV

4 CsBr + HfI4 → 4 CsI + HfBr4
Formation energies (eV): CsBr -4.146; HfI4 -5.143; CsI -3.609; HfBr4 -7.345.
ΔE = 4×(-3.609) + 1×(-7.345) − 4×(-4.146) − 1×(-5.143) ≈ -0.05 ± 0.09 eV

2 Na2O + ZrF4 → 4 NaF + ZrO2
Formation energies (eV): Na2O -4.291; ZrF4 -19.887; NaF -5.973; ZrO2 -11.399.
ΔE = 4×(-5.973) + 1×(-11.399) − 2×(-4.291) − 1×(-19.887) ≈ -6.82 ± 0.18 eV

BaCl2 + ZnF2 → BaF2 + ZnCl2
Formation energies (eV): BaCl2 -8.966; ZnF2 -8.007; BaF2 -12.581; ZnCl2 -4.353.
ΔE = 1×(-12.581) + 1×(-4.353) − 1×(-8.966) − 1×(-8.007) ≈ 0.04 ± 0.04 eV

3 Na2Se + Gd2S3 → 3 Na2S + Gd2Se3
Formation energies (eV): Na2Se -3.805; Gd2S3 -11.974; Na2S -3.852; Gd2Se3 -10.823.
ΔE = 3×(-3.852) + 1×(-10.823) − 3×(-3.805) − 1×(-11.974) ≈ 1.01 ± 0.4 eV

2 CsF + SrCl2 → 2 CsCl + SrF2
Formation energies (eV): CsF -5.755; SrCl2 -8.679; CsCl -4.601; SrF2 -12.767.
ΔE = 2×(-4.601) + 1×(-12.767) − 2×(-5.755) − 1×(-8.679) ≈ -1.78 ± 0.05 eV

3 BeTe + Y2O3 → 3 BeO + Y2Te3
Formation energies (eV): BeTe -1.117; Y2O3 -19.940; BeO -6.330; Y2Te3 -8.413.
ΔE = 3×(-6.330) + 1×(-8.413) − 3×(-1.117) − 1×(-19.940) ≈ -4.11 ± 0.3 eV